## Relaxed crystal structures (computed, ±0.07 eV per atom)

DyN3O15
Space group P-1 (No. 2), 38 atoms in the conventional cell
Cell: a = 7.575 Å, b = 7.819 Å, c = 9.791 Å, α = 88.03 °, β = 87.28 °, γ = 78.16 °
Dy ×2 at 0.4936 0.3667 0.3241; neighbours 8 O at 2.32–2.57 Å
N ×2 at 0.2185 0.3908 0.5394; neighbours 3 O at 1.19–1.32 Å
N ×2 at 0.4770 0.9901 0.6958; neighbours 3 O at 1.20–1.28 Å
N ×2 at 0.3744 0.6255 0.1337; neighbours 3 O at 1.20–1.28 Å
O ×2 at 0.8860 0.0794 0.6309; neighbours 1 O at 1.20 Å
O ×2 at 0.6051 0.0758 0.3941; neighbours 1 N at 1.28 Å, 1 Dy at 2.35 Å
O ×2 at 0.8216 0.2865 0.2291; neighbours 1 O at 1.29 Å, 1 Dy at 2.57 Å
O ×2 at 0.5400 0.5457 0.1380; neighbours 1 N at 1.28 Å, 1 Dy at 2.32 Å
O ×2 at 0.2214 0.2999 0.4362; neighbours 1 N at 1.25 Å, 1 Dy at 2.43 Å
O ×2 at 0.2684 0.5718 0.2242; neighbours 1 N at 1.28 Å, 1 Dy at 2.32 Å
O ×2 at 0.4785 0.1437 0.6960; neighbours 1 N at 1.20 Å
O ×2 at 0.9306 0.5473 0.0195; neighbours 1 O at 1.21 Å
O ×2 at 0.4439 0.1190 0.2154; neighbours 1 N at 1.28 Å, 1 Dy at 2.35 Å
O ×2 at 0.3540 0.4737 0.5374; neighbours 1 N at 1.32 Å, 2 Dy at 2.36–2.39 Å
O ×2 at 0.1086 0.4062 0.6317; neighbours 1 N at 1.19 Å
O ×2 at 0.1328 0.8154 0.4628; neighbours 1 O at 1.20 Å
O ×2 at 0.3229 0.7401 0.0521; neighbours 1 N at 1.20 Å
O ×2 at 0.8709 0.1342 0.1766; neighbours 2 O at 1.24–1.29 Å
O ×2 at 0.0248 0.1013 0.1215; neighbours 1 O at 1.24 Å
Volume 283.4 Å³ per formula unit, formation energy −10.95 eV per formula unit

DyN3S3
Space group P1 (No. 1), 7 atoms in the conventional cell
Cell: a = 3.828 Å, b = 5.238 Å, c = 6.865 Å, α = 82.01 °, β = 88.06 °, γ = 68.73 °
Dy ×1 at 0.5281 0.6008 0.3376; neighbours 4 N at 2.50–3.25 Å, 7 S at 2.78–3.67 Å
S ×1 at 0.9858 0.6684 0.6250; neighbours 1 S at 2.07 Å, 2 Dy at 2.78–2.82 Å
S ×1 at 0.3609 0.2634 0.6581; neighbours 2 S at 2.07 Å, 2 Dy at 2.83–3.67 Å
S ×1 at 0.2319 0.1801 0.3877; neighbours 1 S at 2.08 Å, 3 Dy at 2.79–2.89 Å
N ×1 at 0.7223 0.3035 0.0400; neighbours 1 N at 1.16 Å, 1 Dy at 2.66 Å
N ×1 at 0.8298 0.0658 0.0829; neighbours 2 N at 1.16–1.20 Å, 1 Dy at 3.25 Å
N ×1 at 0.9375 0.8217 0.1354; neighbours 1 N at 1.20 Å, 2 Dy at 2.50–2.54 Å
Volume 127.0 Å³ per formula unit, formation energy −2.98 eV per formula unit

Dy3NS3
Space group Pnma (No. 62), 28 atoms in the conventional cell
Cell: a = 11.815 Å, b = 3.805 Å, c = 12.710 Å
Dy ×4 at 0.2155 0.7500 0.3610; neighbours 1 N at 2.25 Å, 6 S at 2.71–3.01 Å
Dy ×4 at 0.4284 0.2500 0.6302; neighbours 1 N at 2.16 Å, 5 S at 2.74–2.92 Å
Dy ×4 at 0.4544 0.2500 0.1438; neighbours 2 N at 2.27 Å, 5 S at 2.75–3.32 Å
S ×4 at 0.1346 0.2500 0.4934; neighbours 5 Dy at 2.71–2.89 Å
S ×4 at 0.0918 0.7500 0.9015; neighbours 6 Dy at 2.74–3.32 Å
S ×4 at 0.2268 0.2500 0.1937; neighbours 5 Dy at 2.76–2.86 Å
N ×4 at 0.0374 0.7500 0.2975; neighbours 4 Dy at 2.16–2.27 Å
Volume 142.8 Å³ per formula unit, formation energy −15.80 eV per formula unit

Dy4Te3N2
Space group P2_1/c (No. 14), 36 atoms in the conventional cell
Cell: a = 7.165 Å, b = 11.631 Å, c = 12.932 Å, β = 122.23 °
Dy ×4 at 0.2716 0.8586 0.1383; neighbours 2 N at 2.20–2.24 Å, 5 Te at 3.05–3.93 Å
Dy ×4 at 0.5601 0.6576 0.3894; neighbours 2 N at 2.21–2.29 Å, 5 Te at 3.03–4.12 Å
Dy ×4 at 0.6396 0.6026 0.1667; neighbours 2 N at 2.22 Å, 4 Te at 3.07–3.38 Å
Dy ×4 at 0.7987 0.9164 0.3148; neighbours 2 N at 2.23 Å, 4 Te at 3.05–3.29 Å
Te ×4 at 0.8560 0.4831 0.6039; neighbours 6 Dy at 3.11–3.44 Å
Te ×4 at 0.2794 0.6528 0.8995; neighbours 6 Dy at 3.03–3.93 Å
Te ×4 at 0.9446 0.8379 0.5724; neighbours 6 Dy at 3.05–4.12 Å
N ×4 at 0.5204 0.5106 0.2712; neighbours 4 Dy at 2.20–2.23 Å
N ×4 at 0.5873 0.7593 0.2467; neighbours 4 Dy at 2.22–2.29 Å
Volume 227.9 Å³ per formula unit, formation energy −15.80 eV per formula unit

DyThN2
Space group R-3m (No. 166), 12 atoms in the conventional cell
Cell: a = 3.549 Å, c = 17.305 Å
Dy ×3 at 0.6667 0.3333 0.3333; neighbours 6 N at 2.48 Å
Th ×3 at 0.0000 0.0000 0.5000; neighbours 6 N at 2.53 Å
N ×6 at 0.3333 0.6667 0.4145; neighbours 3 Dy at 2.48 Å, 3 Th at 2.53 Å
Volume 62.9 Å³ per formula unit, formation energy −7.03 eV per formula unit

NaDy3
Space group Fm-3m (No. 225), 16 atoms in the conventional cell
Cell: a = 7.912 Å
Na ×4 at 0.0000 0.0000 0.5000; neighbours 14 Dy at 3.43–3.96 Å
Dy ×8 at 0.7500 0.2500 0.2500; neighbours 10 Dy at 3.43–3.96 Å, 4 Na at 3.43 Å
Dy ×4 at 0.0000 0.0000 0.0000; neighbours 8 Dy at 3.43 Å, 6 Na at 3.96 Å
Volume 123.8 Å³ per formula unit, formation energy 1.34 eV per formula unit

* * *

## Relaxed crystal structures (±0.03 eV/atom)

Na3DyP2O8
Space group Pca2_1 (No. 29), 112 atoms in the conventional cell
Cell: a = 13.757 Å, b = 5.253 Å, c = 18.264 Å
Na ×4; neighbours 8 O at 2.31–2.99 Å
Na ×4; neighbours 7 O at 2.27–2.88 Å
Na ×4; neighbours 6 O at 2.24–2.51 Å
Na ×4; neighbours 7 O at 2.28–2.79 Å
Na ×4; neighbours 8 O at 2.31–2.91 Å
Na ×4; neighbours 6 O at 2.28–2.56 Å
Dy ×4; neighbours 8 O at 2.27–2.78 Å
Dy ×4; neighbours 8 O at 2.27–2.85 Å
P ×4; neighbours 4 O at 1.52–1.55 Å
P ×4; neighbours 4 O at 1.53–1.54 Å
P ×4; neighbours 4 O at 1.53 Å
P ×4; neighbours 4 O at 1.52–1.55 Å
O ×4; neighbours 1 P at 1.52 Å, 3 Na at 2.29–2.36 Å
O ×4; neighbours 1 P at 1.54 Å, 1 Dy at 2.38 Å, 4 Na at 2.51–2.66 Å
O ×4; neighbours 1 P at 1.54 Å, 1 Dy at 2.27 Å, 2 Na at 2.36–2.91 Å
O ×4; neighbours 1 P at 1.54 Å, 1 Dy at 2.37 Å, 4 Na at 2.45–2.75 Å
O ×4; neighbours 1 P at 1.55 Å, 1 Dy at 2.29 Å, 2 Na at 2.35–2.50 Å
O ×4; neighbours 1 P at 1.52 Å, 3 Na at 2.30–2.35 Å
O ×4; neighbours 1 P at 1.53 Å, 1 Dy at 2.34 Å, 3 Na at 2.46–2.62 Å
O ×4; neighbours 1 P at 1.54 Å, 1 Dy at 2.27 Å, 2 Na at 2.40–2.99 Å
O ×4; neighbours 1 P at 1.53 Å, 1 Na at 2.28 Å, 2 Dy at 2.55–2.85 Å
O ×4; neighbours 1 P at 1.53 Å, 1 Na at 2.27 Å, 2 Dy at 2.62–2.78 Å
O ×4; neighbours 1 P at 1.55 Å, 1 Dy at 2.28 Å, 2 Na at 2.33–2.47 Å
O ×4; neighbours 1 P at 1.54 Å, 3 Na at 2.24–2.79 Å, 1 Dy at 2.39 Å
O ×4; neighbours 1 P at 1.54 Å, 3 Na at 2.28–2.88 Å, 1 Dy at 2.37 Å
O ×4; neighbours 1 P at 1.54 Å, 3 Na at 2.28–2.85 Å, 1 Dy at 2.35 Å
O ×4; neighbours 1 P at 1.53 Å, 1 Dy at 2.34 Å, 3 Na at 2.43–2.70 Å
O ×4; neighbours 1 P at 1.54 Å, 3 Na at 2.30–2.85 Å, 1 Dy at 2.33 Å
Volume 165.0 Å³ per formula unit, formation energy -2.896 eV/atom

Na2DyWPO8
Space group Ibca (No. 73), 104 atoms in the conventional cell
Cell: a = 6.895 Å, b = 12.113 Å, c = 17.869 Å
Na ×16; neighbours 6 O at 2.26–3.04 Å
Dy ×8; neighbours 8 O at 2.28–2.43 Å
P ×8; neighbours 4 O at 1.53 Å
W ×8; neighbours 4 O at 1.77–1.79 Å
O ×16; neighbours 1 P at 1.53 Å, 2 Na at 2.35–2.42 Å, 1 Dy at 2.41 Å
O ×16; neighbours 1 P at 1.54 Å, 2 Dy at 2.28–2.43 Å, 1 Na at 2.92 Å
O ×16; neighbours 1 W at 1.79 Å, 1 Dy at 2.28 Å, 1 Na at 3.04 Å
O ×16; neighbours 1 W at 1.77 Å, 2 Na at 2.26–2.60 Å
Volume 186.5 Å³ per formula unit, formation energy -2.787 eV/atom

Na3DySi6O15
Space group Cmce (No. 64), 200 atoms in the conventional cell
Cell: a = 14.596 Å, b = 17.626 Å, c = 10.517 Å
Na ×8; neighbours 5 O at 2.53–2.92 Å
Na ×8; neighbours 6 O at 2.23–2.97 Å
Na ×8; neighbours 6 O at 2.36–2.71 Å
Dy ×8; neighbours 6 O at 2.21–2.29 Å
Si ×16; neighbours 4 O at 1.58–1.64 Å
Si ×16; neighbours 4 O at 1.57–1.65 Å
Si ×16; neighbours 4 O at 1.58–1.64 Å
O ×16; neighbours 1 Si at 1.57 Å, 1 Dy at 2.22 Å, 1 Na at 2.23 Å
O ×8; neighbours 2 Si at 1.62 Å, 1 Na at 2.92 Å
O ×16; neighbours 2 Si at 1.61 Å
O ×16; neighbours 1 Si at 1.58 Å, 2 Na at 2.26–2.62 Å, 1 Dy at 2.29 Å
O ×16; neighbours 2 Si at 1.64 Å, 1 Na at 2.46 Å
O ×16; neighbours 1 Si at 1.58 Å, 1 Dy at 2.21 Å, 1 Na at 2.36 Å
O ×16; neighbours 2 Si at 1.63 Å, 2 Na at 2.71–2.97 Å
O ×8; neighbours 2 Si at 1.61 Å, 1 Na at 2.60 Å
O ×8; neighbours 2 Si at 1.64 Å, 1 Na at 2.53 Å
Volume 338.2 Å³ per formula unit, formation energy -3.106 eV/atom

NaDySnWO6
Space group F-43m (No. 216), 40 atoms in the conventional cell
Cell: a = 8.219 Å
Na ×4; neighbours 12 O at 2.91 Å
Dy ×4; neighbours 6 O at 2.20 Å
Sn ×4; neighbours 12 O at 2.91 Å
W ×4; neighbours 6 O at 1.91 Å
O ×24; neighbours 1 W at 1.91 Å, 1 Dy at 2.20 Å, 2 Na at 2.91 Å, 2 Sn at 2.91 Å
Volume 138.8 Å³ per formula unit, formation energy -2.355 eV/atom
Same arrangement of atoms: PrEuMnNbO6, ZnPrEuNbO6, BaNdEuSbO6, NaEuNbSbO6

NaSrDyWO6
Space group F-43m (No. 216), 40 atoms in the conventional cell
Cell: a = 8.219 Å
Na ×4; neighbours 12 O at 2.91 Å
Sr ×4; neighbours 12 O at 2.91 Å
Dy ×4; neighbours 6 O at 2.20 Å
W ×4; neighbours 6 O at 1.91 Å
O ×24; neighbours 1 W at 1.91 Å, 1 Dy at 2.20 Å, 2 Na at 2.91 Å, 2 Sr at 2.91 Å
Volume 138.8 Å³ per formula unit, formation energy -2.893 eV/atom
Same arrangement of atoms: BaCaCeFeO6, CaEuHfTiO6, NaLaInNbO6, SrEuYSbO6

NaDyTi2O6
Space group Pmn2_1 (No. 31), 20 atoms in the conventional cell
Cell: a = 7.547 Å, b = 5.464 Å, c = 5.279 Å
Na ×2; neighbours 8 O at 2.26–2.67 Å
Dy ×2; neighbours 9 O at 2.28–3.10 Å
Ti ×4; neighbours 6 O at 1.87–2.09 Å
O ×2; neighbours 2 Ti at 1.94 Å, 1 Na at 2.26 Å, 1 Dy at 2.29 Å
O ×2; neighbours 2 Ti at 1.95 Å, 2 Dy at 2.28–3.10 Å, 1 Na at 2.48 Å
O ×4; neighbours 2 Ti at 1.87–2.01 Å, 1 Dy at 2.28 Å, 2 Na at 2.64–2.67 Å
O ×4; neighbours 2 Ti at 1.89–2.09 Å, 1 Na at 2.37 Å, 2 Dy at 2.45–2.62 Å
Volume 108.8 Å³ per formula unit, formation energy -3.319 eV/atom